Crystal structures (computed, machine-learned potential, ±0.03 eV per atom)

### Li3Cr4P6O24
Space group P1 (No. 1), 37 atoms in the conventional cell
Cell: a = 8.293 Å, b = 8.363 Å, c = 8.369 Å, α = 89.98 °, β = 60.37 °, γ = 60.41 °
Li ×1 at 0.3480 0.4377 0.6615; neighbours 5 O at 1.96–2.12 Å
Li ×1 at 0.5203 0.9895 0.9675; neighbours 5 O at 2.14–2.26 Å
Li ×1 at 0.6464 0.5611 0.3281; neighbours 5 O at 1.96–2.20 Å
Cr ×1 at 0.2113 0.4248 0.1357; neighbours 6 O at 1.82–1.96 Å
Cr ×1 at 0.2058 0.9214 0.6353; neighbours 6 O at 1.80–1.98 Å
Cr ×1 at 0.7888 0.0784 0.3585; neighbours 6 O at 1.81–1.95 Å
Cr ×1 at 0.7856 0.5782 0.8604; neighbours 6 O at 1.91–1.98 Å
P ×1 at 0.2828 0.2508 0.4644; neighbours 4 O at 1.53 Å
P ×1 at 0.7081 0.2446 0.7539; neighbours 4 O at 1.49–1.56 Å
P ×1 at 0.2856 0.7582 0.2407; neighbours 4 O at 1.51–1.54 Å
P ×1 at 0.0004 0.7511 0.9603; neighbours 4 O at 1.49–1.56 Å
P ×1 at 0.7111 0.7525 0.5283; neighbours 4 O at 1.51–1.54 Å
P ×1 at 0.9994 0.2493 0.0344; neighbours 4 O at 1.50–1.55 Å
O ×1 at 0.0965 0.0849 0.8702; neighbours 1 P at 1.50 Å, 1 Cr at 1.89 Å
O ×1 at 0.1563 0.5460 0.9599; neighbours 1 P at 1.56 Å, 1 Cr at 1.90 Å, 1 Li at 2.06 Å
O ×1 at 0.2961 0.0642 0.4865; neighbours 1 P at 1.53 Å, 1 Cr at 1.87 Å
O ×1 at 0.5335 0.2378 0.9382; neighbours 1 P at 1.53 Å, 1 Cr at 1.96 Å, 1 Li at 2.14 Å
O ×1 at 0.1059 0.4188 0.6552; neighbours 1 P at 1.53 Å, 1 Cr at 1.94 Å, 1 Li at 2.12 Å
O ×1 at 0.1663 0.7411 0.7554; neighbours 1 P at 1.55 Å, 1 Cr at 1.88 Å, 1 Li at 2.09 Å
O ×1 at 0.9315 0.0434 0.6777; neighbours 1 P at 1.56 Å, 1 Cr at 1.80 Å
O ×1 at 0.4978 0.2361 0.4047; neighbours 1 P at 1.53 Å, 1 Cr at 1.91 Å, 1 Li at 2.07 Å
O ×1 at 0.2514 0.2835 0.2994; neighbours 1 P at 1.53 Å, 1 Cr at 1.86 Å
O ×1 at 0.1959 0.2323 0.0296; neighbours 1 P at 1.54 Å, 1 Cr at 1.93 Å, 1 Li at 2.20 Å
O ×1 at 0.6493 0.2600 0.6042; neighbours 1 P at 1.54 Å, 1 Cr at 1.95 Å, 1 Li at 1.96 Å
O ×1 at 0.7298 0.4074 0.7825; neighbours 1 P at 1.49 Å, 1 Cr at 1.91 Å
O ×1 at 0.2689 0.5900 0.1992; neighbours 1 P at 1.54 Å, 1 Cr at 1.82 Å
O ×1 at 0.8017 0.7752 0.9691; neighbours 1 P at 1.52 Å, 1 Cr at 1.97 Å, 1 Li at 2.14 Å
O ×1 at 0.3408 0.7311 0.3926; neighbours 1 P at 1.53 Å, 1 Li at 1.96 Å, 1 Cr at 1.98 Å
O ×1 at 0.7350 0.7351 0.6959; neighbours 1 P at 1.51 Å, 1 Cr at 1.95 Å, 1 Li at 2.26 Å
O ×1 at 0.0587 0.9534 0.3279; neighbours 1 P at 1.53 Å, 1 Cr at 1.81 Å
O ×1 at 0.5031 0.7612 0.5741; neighbours 1 P at 1.53 Å, 1 Cr at 1.90 Å, 1 Li at 2.02 Å
O ×1 at 0.8419 0.2509 0.2389; neighbours 1 P at 1.55 Å, 1 Cr at 1.86 Å, 1 Li at 2.14 Å
O ×1 at 0.8961 0.5822 0.3371; neighbours 1 P at 1.54 Å, 1 Cr at 1.91 Å, 1 Li at 2.20 Å
O ×1 at 0.4591 0.7637 0.0588; neighbours 1 P at 1.51 Å, 1 Cr at 1.98 Å, 1 Li at 2.23 Å
O ×1 at 0.6894 0.9410 0.4987; neighbours 1 P at 1.53 Å, 1 Cr at 1.83 Å
O ×1 at 0.8400 0.4503 0.0392; neighbours 1 P at 1.53 Å, 1 Cr at 1.94 Å, 1 Li at 1.99 Å
O ×1 at 0.9213 0.9103 0.1182; neighbours 1 P at 1.49 Å, 1 Cr at 1.88 Å
Volume 415.3 Å³ per formula unit, formation energy -88.11 eV per formula unit

### Li3Cr2P3O12
Space group C2 (No. 5), 160 atoms in the conventional cell
Cell: a = 14.023 Å, b = 13.069 Å, c = 9.571 Å, β = 95.33 °
Li ×4 at 0.7542 0.5284 0.8206; neighbours 4 O at 1.96–2.25 Å
Li ×4 at 0.8827 0.7106 0.9767; neighbours 3 O at 1.90–1.93 Å
Li ×4 at 0.2595 0.7341 0.2548; neighbours 5 O at 2.03–2.48 Å
Li ×4 at 0.6854 0.4374 0.1606; neighbours 3 O at 1.83–1.88 Å
Li ×4 at 0.8397 0.1984 0.5146; neighbours 3 O at 1.88–2.04 Å
Li ×4 at 0.8571 0.4080 0.3897; neighbours 3 O at 1.86–1.96 Å
Cr ×4 at 0.8947 0.6473 0.2835; neighbours 6 O at 1.92–2.00 Å
Cr ×4 at 0.8888 0.3628 0.7871; neighbours 6 O at 1.92–2.02 Å
Cr ×2 at 0.0000 0.0404 0.0000; neighbours 6 O at 1.91–2.01 Å
Cr ×2 at 0.0000 0.2562 0.0000; neighbours 6 O at 1.93 Å
Cr ×2 at 0.0000 0.7551 0.5000; neighbours 6 O at 1.94 Å
Cr ×2 at 0.0000 0.9713 0.5000; neighbours 6 O at 1.91–2.02 Å
P ×4 at 0.1098 0.4463 0.8999; neighbours 4 O at 1.51–1.58 Å
P ×4 at 0.9895 0.8426 0.8022; neighbours 4 O at 1.51–1.57 Å
P ×4 at 0.3002 0.6534 0.9287; neighbours 4 O at 1.51–1.57 Å
P ×4 at 0.1151 0.5678 0.4019; neighbours 4 O at 1.50–1.58 Å
P ×4 at 0.3012 0.3572 0.4207; neighbours 4 O at 1.51–1.59 Å
P ×4 at 0.9894 0.1717 0.3002; neighbours 4 O at 1.50–1.59 Å
O ×4 at 0.1866 0.4087 0.8114; neighbours 1 P at 1.51 Å, 2 Li at 1.83–1.96 Å
O ×4 at 0.0713 0.5511 0.8548; neighbours 1 P at 1.52 Å, 1 Cr at 1.92 Å
O ×4 at 0.8904 0.8183 0.8448; neighbours 1 P at 1.52 Å, 3 Li at 1.88–2.48 Å
O ×4 at 0.0592 0.7538 0.8421; neighbours 1 P at 1.54 Å, 1 Li at 1.93 Å, 1 Cr at 1.99 Å
O ×4 at 0.1432 0.4525 0.0573; neighbours 1 P at 1.54 Å, 1 Cr at 1.98 Å, 1 Li at 2.03 Å
O ×4 at 0.2370 0.6518 0.7917; neighbours 1 P at 1.51 Å, 1 Cr at 1.92 Å
O ×4 at 0.0313 0.9406 0.8662; neighbours 1 P at 1.51 Å, 1 Cr at 1.91 Å
O ×4 at 0.3624 0.5556 0.9343; neighbours 1 P at 1.55 Å, 1 Li at 1.88 Å, 1 Cr at 1.98 Å
O ×4 at 0.0787 0.4644 0.3455; neighbours 1 P at 1.52 Å, 1 Cr at 1.92 Å
O ×4 at 0.2456 0.3714 0.2759; neighbours 1 P at 1.54 Å, 1 Cr at 1.93 Å, 1 Li at 2.25 Å
O ×4 at 0.2457 0.6597 0.0581; neighbours 1 P at 1.52 Å, 3 Li at 1.92–2.11 Å
O ×4 at 0.0237 0.1523 0.8640; neighbours 1 P at 1.59 Å, 2 Cr at 1.93–2.01 Å
O ×4 at 0.8664 0.2504 0.9253; neighbours 1 P at 1.57 Å, 2 Cr at 1.94–2.02 Å
O ×4 at 0.8687 0.7598 0.4141; neighbours 1 P at 1.59 Å, 2 Cr at 1.95–1.99 Å
O ×4 at 0.0299 0.6469 0.3724; neighbours 1 P at 1.58 Å, 2 Cr at 1.94–2.00 Å
O ×4 at 0.2000 0.6078 0.3337; neighbours 1 P at 1.50 Å, 2 Li at 1.96–2.03 Å
O ×4 at 0.2354 0.3298 0.5317; neighbours 1 P at 1.51 Å, 3 Li at 1.86–2.39 Å
O ×4 at 0.0209 0.8586 0.3612; neighbours 1 P at 1.57 Å, 2 Cr at 1.94–2.02 Å
O ×4 at 0.1342 0.5538 0.5627; neighbours 1 P at 1.55 Å, 1 Li at 1.96 Å, 1 Cr at 1.98 Å
O ×4 at 0.3620 0.4524 0.4492; neighbours 1 P at 1.52 Å, 1 Cr at 1.97 Å
O ×4 at 0.0249 0.3669 0.8737; neighbours 1 P at 1.58 Å, 2 Cr at 1.94–2.01 Å
O ×4 at 0.8945 0.2071 0.3429; neighbours 1 P at 1.50 Å, 2 Li at 1.88–2.03 Å
O ×4 at 0.0289 0.0737 0.3677; neighbours 1 P at 1.52 Å, 1 Cr at 1.91 Å
O ×4 at 0.0699 0.2518 0.3320; neighbours 1 P at 1.55 Å, 1 Cr at 1.97 Å, 1 Li at 1.98 Å
Volume 218.3 Å³ per formula unit, formation energy -51.00 eV per formula unit

### Li3Cr2P3O12
Space group P2_1/c (No. 14), 80 atoms in the conventional cell
Cell: a = 8.282 Å, b = 8.567 Å, c = 14.302 Å, β = 124.90 °
Li ×4 at 0.2757 0.9885 0.8459; neighbours 4 O at 1.93–2.00 Å
Li ×4 at 0.6082 0.4106 0.1898; neighbours 4 O at 1.90–2.01 Å
Li ×4 at 0.0001 0.7172 0.6753; neighbours 5 O at 1.95–2.43 Å
Cr ×4 at 0.6450 0.4732 0.3924; neighbours 6 O at 1.94–2.03 Å
Cr ×4 at 0.8659 0.0343 0.6120; neighbours 6 O at 1.89–2.00 Å
P ×4 at 0.4514 0.2509 0.9897; neighbours 4 O at 1.52–1.54 Å
P ×4 at 0.7390 0.1175 0.3506; neighbours 4 O at 1.50–1.56 Å
P ×4 at 0.0353 0.3859 0.6461; neighbours 4 O at 1.51–1.56 Å
O ×4 at 0.3892 0.6261 0.9448; neighbours 1 P at 1.52 Å, 1 Cr at 1.94 Å, 1 Li at 1.96 Å
O ×4 at 0.5455 0.8330 0.1037; neighbours 1 P at 1.53 Å, 1 Li at 1.96 Å, 1 Cr at 2.01 Å
O ×4 at 0.8377 0.6158 0.3982; neighbours 1 P at 1.51 Å, 1 Cr at 1.97 Å
O ×4 at 0.1240 0.9242 0.6880; neighbours 1 P at 1.56 Å, 2 Li at 1.93–2.00 Å, 1 Cr at 2.00 Å
O ×4 at 0.4891 0.1368 0.0833; neighbours 1 P at 1.54 Å, 1 Li at 1.93 Å, 1 Cr at 1.94 Å
O ×4 at 0.7145 0.2960 0.3320; neighbours 1 P at 1.55 Å, 2 Li at 1.96–2.43 Å, 1 Cr at 1.99 Å
O ×4 at 0.1208 0.5053 0.7456; neighbours 1 P at 1.56 Å, 1 Cr at 1.99 Å, 2 Li at 2.01–2.04 Å
O ×4 at 0.8377 0.0814 0.4742; neighbours 1 P at 1.50 Å, 1 Cr at 1.89 Å
O ×4 at 0.0159 0.2277 0.6890; neighbours 1 P at 1.53 Å, 1 Cr at 1.98 Å, 1 Li at 2.02 Å
O ×4 at 0.2473 0.3229 0.9354; neighbours 1 P at 1.53 Å, 1 Li at 1.95 Å, 1 Cr at 1.97 Å
O ×4 at 0.5466 0.0259 0.2753; neighbours 1 P at 1.53 Å, 1 Li at 1.90 Å, 1 Cr at 2.03 Å
O ×4 at 0.8244 0.4476 0.5582; neighbours 1 P at 1.55 Å, 1 Cr at 1.96 Å, 1 Li at 2.00 Å
Volume 208.1 Å³ per formula unit, formation energy -51.53 eV per formula unit

### LiCrPO4
Space group C2/c (No. 15), 28 atoms in the conventional cell
Cell: a = 5.720 Å, b = 8.185 Å, c = 6.192 Å, β = 96.62 °
Li ×4 at 0.0000 0.3340 0.2500; neighbours 4 O at 1.98–2.03 Å
Cr ×4 at 0.5000 0.5000 0.5000; neighbours 6 O at 2.03–2.50 Å
P ×4 at 0.0000 0.6489 0.2500; neighbours 4 O at 1.53–1.55 Å
O ×8 at 0.7852 0.5324 0.2266; neighbours 1 P at 1.55 Å, 1 Li at 2.03 Å, 2 Cr at 2.04–2.50 Å
O ×8 at 0.0061 0.7544 0.0475; neighbours 1 P at 1.53 Å, 1 Li at 1.98 Å, 1 Cr at 2.03 Å
Volume 72.0 Å³ per formula unit, formation energy -17.28 eV per formula unit

### LiCrPO4
Space group P2_1/c (No. 14), 56 atoms in the conventional cell
Cell: a = 7.643 Å, b = 4.887 Å, c = 17.099 Å, β = 92.28 °
Li ×4 at 0.4934 0.3028 0.0909; neighbours 4 O at 1.86–2.45 Å
Li ×4 at 0.9854 0.9742 0.3156; neighbours 4 O at 2.00–2.04 Å
Cr ×4 at 0.3426 0.3961 0.2843; neighbours 5 O at 2.03–2.40 Å
Cr ×4 at 0.1158 0.7592 0.0113; neighbours 5 O at 1.97–2.30 Å
P ×4 at 0.2405 0.9732 0.1812; neighbours 4 O at 1.51–1.56 Å
P ×4 at 0.2644 0.1976 0.4395; neighbours 4 O at 1.51–1.59 Å
O ×4 at 0.4302 0.0901 0.1834; neighbours 1 P at 1.56 Å, 1 Li at 1.97 Å, 2 Cr at 2.04–2.40 Å
O ×4 at 0.3299 0.0712 0.5157; neighbours 1 P at 1.51 Å, 1 Li at 1.86 Å, 1 Cr at 2.30 Å
O ×4 at 0.3733 0.1106 0.3704; neighbours 1 P at 1.53 Å, 1 Li at 1.92 Å, 1 Cr at 2.04 Å
O ×4 at 0.1552 0.0077 0.1006; neighbours 1 P at 1.51 Å, 1 Cr at 1.97 Å
O ×4 at 0.2393 0.6755 0.2078; neighbours 1 P at 1.52 Å, 1 Li at 2.01 Å, 1 Cr at 2.03 Å
O ×4 at 0.2570 0.5113 0.4386; neighbours 1 P at 1.53 Å, 1 Cr at 2.02 Å, 1 Li at 2.45 Å
O ×4 at 0.1394 0.1553 0.2389; neighbours 1 P at 1.56 Å, 2 Li at 2.00–2.03 Å, 1 Cr at 2.07 Å
O ×4 at 0.0749 0.0649 0.4268; neighbours 1 P at 1.59 Å, 1 Li at 2.04 Å, 2 Cr at 2.07–2.16 Å
Volume 79.8 Å³ per formula unit, formation energy -16.99 eV per formula unit

### Li2CrP5O15
Space group Cc (No. 9), 92 atoms in the conventional cell
Cell: a = 7.506 Å, b = 10.756 Å, c = 13.291 Å, β = 102.63 °
Li ×4 at 0.4864 0.2661 0.7176; neighbours 3 O at 1.82–2.04 Å
Li ×4 at 0.6702 0.8487 0.5601; neighbours 3 O at 1.86–1.95 Å
Cr ×4 at 0.4489 0.6340 0.7781; neighbours 6 O at 1.88–2.15 Å
P ×4 at 0.3528 0.6869 0.5278; neighbours 4 O at 1.47–1.61 Å
P ×4 at 0.3506 0.0573 0.5604; neighbours 4 O at 1.46–1.62 Å
P ×4 at 0.2910 0.9070 0.8336; neighbours 4 O at 1.48–1.59 Å
P ×4 at 0.5443 0.3746 0.5248; neighbours 4 O at 1.47–1.56 Å
P ×4 at 0.6666 0.9062 0.8274; neighbours 4 O at 1.48–1.60 Å
O ×4 at 0.1437 0.0006 0.8070; neighbours 1 P at 1.48 Å, 1 Cr at 2.02 Å
O ×4 at 0.3407 0.1521 0.6383; neighbours 1 P at 1.47 Å, 1 Li at 1.82 Å
O ×4 at 0.1541 0.9968 0.5289; neighbours 2 P at 1.55–1.58 Å
O ×4 at 0.3428 0.8730 0.9511; neighbours 2 P at 1.57–1.62 Å
O ×4 at 0.2598 0.7855 0.7740; neighbours 1 P at 1.52 Å, 1 Li at 2.04 Å, 1 Cr at 2.15 Å
O ×4 at 0.4813 0.2511 0.9753; neighbours 1 P at 1.47 Å, 1 Li at 1.93 Å
O ×4 at 0.4364 0.6401 0.9175; neighbours 1 P at 1.49 Å, 1 Cr at 1.88 Å
O ×4 at 0.4968 0.9643 0.5794; neighbours 1 P at 1.46 Å, 1 Li at 1.86 Å
O ×4 at 0.4727 0.9707 0.8152; neighbours 2 P at 1.59 Å
O ×4 at 0.4325 0.3751 0.6029; neighbours 1 P at 1.47 Å, 2 Li at 1.90–1.95 Å
O ×4 at 0.6917 0.2701 0.5503; neighbours 2 P at 1.56–1.58 Å
O ×4 at 0.6387 0.7728 0.7939; neighbours 1 P at 1.50 Å, 1 Cr at 2.04 Å
O ×4 at 0.7410 0.9143 0.9494; neighbours 2 P at 1.60 Å
O ×4 at 0.7775 0.9854 0.7731; neighbours 1 P at 1.48 Å, 1 Cr at 2.04 Å
O ×4 at 0.4222 0.6269 0.6298; neighbours 1 P at 1.49 Å, 1 Cr at 1.94 Å
Volume 261.8 Å³ per formula unit, formation energy -55.73 eV per formula unit